Relaxed crystal structures (calculated, from a machine-learned potential, ±0.05 eV per atom)

KCd4P3
Space group R-3m (No. 166), 24 atoms in the conventional cell
Cell: a = 4.336 Å, c = 35.143 Å
K ×3 at 0.0000 0.0000 0.5000; neighbours 6 P at 3.31 Å, 6 Cd at 3.67 Å, 6 K at 4.34 Å
Cd ×6 at 0.3333 0.6667 0.5763; neighbours 3 P at 2.55 Å, 3 Cd at 3.24 Å, 3 K at 3.67 Å
Cd ×6 at 0.3333 0.6667 0.3650; neighbours 4 P at 2.57–2.74 Å, 6 Cd at 3.24–3.35 Å
P ×6 at 0.3333 0.6667 0.4382; neighbours 4 Cd at 2.55–2.57 Å, 3 K at 3.31 Å
P ×3 at 0.6667 0.3333 0.3333; neighbours 6 Cd at 2.74 Å
Volume 190.7 Å³ per formula unit, formation energy -2.01 eV per formula unit

---

Tl2CuN4I8
Space group P1 (No. 1), 30 atoms in the conventional cell
Cell: a = 7.743 Å, b = 10.340 Å, c = 13.999 Å, α = 89.93 °, β = 89.98 °, γ = 73.50 °
Tl ×1 at 0.3593 0.0136 0.3453; neighbours 5 I at 2.70–3.94 Å
Tl ×1 at 0.8449 0.5044 0.1886; neighbours 4 I at 2.72–2.93 Å
Tl ×1 at 0.6550 0.9955 0.6881; neighbours 4 I at 2.72–2.93 Å
Tl ×1 at 0.1408 0.4862 0.8457; neighbours 5 I at 2.70–3.94 Å
Cu ×1 at 0.9794 0.8903 0.9349; neighbours 2 N at 2.04–2.08 Å, 2 I at 2.55 Å
Cu ×1 at 0.5205 0.6098 0.4355; neighbours 2 N at 2.04–2.08 Å, 2 I at 2.55 Å
I ×1 at 0.6972 0.0138 0.3938; neighbours 1 Tl at 2.70 Å
I ×1 at 0.1772 0.5056 0.1256; neighbours 2 Tl at 2.72–3.94 Å
I ×1 at 0.3227 0.9942 0.6251; neighbours 2 Tl at 2.72–3.94 Å
I ×1 at 0.8030 0.4857 0.8943; neighbours 1 Tl at 2.70 Å
I ×1 at 0.2465 0.7792 0.3620; neighbours 1 Cu at 2.55 Å, 1 Tl at 2.81 Å
I ×1 at 0.7156 0.2916 0.1491; neighbours 1 Tl at 2.72 Å
I ×1 at 0.7831 0.2090 0.6483; neighbours 1 Tl at 2.72 Å
I ×1 at 0.2537 0.7205 0.8622; neighbours 1 Cu at 2.55 Å, 1 Tl at 2.81 Å
I ×1 at 0.0642 0.2198 0.3895; neighbours 1 Tl at 2.72 Å
I ×1 at 0.5534 0.7195 0.1038; neighbours 1 Tl at 2.93 Å, 1 I at 3.19 Å
I ×1 at 0.9468 0.7808 0.6037; neighbours 1 Tl at 2.93 Å, 1 I at 3.20 Å
I ×1 at 0.4359 0.2799 0.8898; neighbours 1 Tl at 2.72 Å
I ×1 at 0.3832 0.0362 0.1352; neighbours 1 Tl at 2.96 Å, 1 I at 3.19 Å
I ×1 at 0.8344 0.6036 0.3765; neighbours 1 Cu at 2.55 Å, 1 Tl at 2.82 Å
I ×1 at 0.6656 0.8961 0.8760; neighbours 1 Cu at 2.55 Å, 1 Tl at 2.82 Å
I ×1 at 0.1168 0.4640 0.6356; neighbours 1 Tl at 2.96 Å, 1 I at 3.20 Å
N ×1 at 0.0655 0.1515 0.8584; neighbours 1 N at 1.10 Å
N ×1 at 0.5532 0.6073 0.6584; neighbours 1 N at 1.10 Å
N ×1 at 0.9473 0.8932 0.1578; neighbours 1 N at 1.10 Å
N ×1 at 0.4347 0.3483 0.3598; neighbours 1 N at 1.10 Å
N ×1 at 0.9672 0.8926 0.0801; neighbours 1 N at 1.10 Å, 1 Cu at 2.04 Å
N ×1 at 0.4680 0.4303 0.3987; neighbours 1 N at 1.10 Å, 1 Cu at 2.08 Å
N ×1 at 0.0320 0.0696 0.8973; neighbours 1 N at 1.10 Å, 1 Cu at 2.08 Å
N ×1 at 0.5329 0.6079 0.5808; neighbours 1 N at 1.10 Å, 1 Cu at 2.04 Å
Volume 537.3 Å³ per formula unit, formation energy -1.81 eV per formula unit